# Crystal structures (computed, ±5 kJ/mol per atom)

Na3AsS4O8
Space group P2_1 (No. 4), 64 atoms in the conventional cell
Cell: a = 9.569 Å, b = 9.779 Å, c = 11.585 Å, β = 102.61 °
Na ×2 at 0.9704 0.4909 0.2143
Na ×2 at 0.5101 0.9925 0.2852
Na ×2 at 0.3787 0.8677 0.7058
Na ×2 at 0.6952 0.0912 0.8332
Na ×2 at 0.8274 0.4045 0.7010
Na ×2 at 0.1200 0.6393 0.7584
As ×2 at 0.8093 0.7414 0.4403
As ×2 at 0.2640 0.2820 0.9756
S ×2 at 0.7069 0.1013 0.5315
S ×2 at 0.2799 0.9223 0.0342
S ×2 at 0.6499 0.7233 0.2556
S ×2 at 0.2599 0.2535 0.2791
S ×2 at 0.6331 0.6731 0.5314
S ×2 at 0.3933 0.4604 0.9523
S ×2 at 0.9488 0.5211 0.4649
S ×2 at 0.0376 0.3962 0.9592
O ×2 at 0.1152 0.2984 0.2854
O ×2 at 0.7726 0.7063 0.1823
O ×2 at 0.1421 0.6612 0.2825
O ×2 at 0.7730 0.3425 0.1631
O ×2 at 0.6662 0.1450 0.4054
O ×2 at 0.3231 0.8753 0.1601
O ×2 at 0.3694 0.0209 0.4337
O ×2 at 0.6651 0.0320 0.1697
O ×2 at 0.4358 0.0954 0.7528
O ×2 at 0.6430 0.8677 0.7342
O ×2 at 0.1508 0.9175 0.5983
O ×2 at 0.9060 0.9858 0.9352
O ×2 at 0.8268 0.2084 0.5933
O ×2 at 0.2839 0.7875 0.9571
O ×2 at 0.9696 0.5148 0.5951
O ×2 at 0.0072 0.4800 0.8486
Volume 264.5 Å³ per formula unit, formation energy -1617 kJ/mol

K2LiIrF6
Space group Fm-3m (No. 225), 40 atoms in the conventional cell
Cell: a = 8.027 Å
K ×8 at 0.2500 0.2500 0.2500
Li ×4 at 0.5000 0.0000 0.0000
Ir ×4 at 0.5000 0.5000 0.0000
F ×24 at 0.5000 0.0000 0.7496
Volume 129.3 Å³ per formula unit, formation energy -2444 kJ/mol

PrIrGe2
Space group Immm (No. 71), 32 atoms in the conventional cell
Cell: a = 4.353 Å, b = 8.875 Å, c = 16.099 Å
Pr ×4 at 0.5000 0.2560 0.0000
Pr ×4 at 0.0000 0.0000 0.2932
Ge ×4 at 0.5000 0.5000 0.4213
Ge ×4 at 0.5000 0.0000 0.4232
Ge ×8 at 0.5000 0.8454 0.1988
Ir ×8 at 0.5000 0.7486 0.3538
Volume 77.7 Å³ per formula unit, formation energy -339 kJ/mol

PrO2
Space group Pnma (No. 62), 12 atoms in the conventional cell
Cell: a = 5.888 Å, b = 3.597 Å, c = 6.796 Å
Pr ×4 at 0.2473 0.2500 0.9007
O ×4 at 0.1384 0.2500 0.5760
O ×4 at 0.0208 0.2500 0.1595
Volume 36.0 Å³ per formula unit, formation energy -924 kJ/mol